Relaxed crystal structures (calculated, ±5 kJ/mol per atom)

AgI3O8
Space group I-4 (No. 82), 96 atoms in the conventional cell
Cell: a = 8.104 Å, c = 23.261 Å
Ag ×4 at 0.0000 0.5000 0.8845
Ag ×4 at 0.5000 0.5000 0.8689
I ×8 at 0.2480 0.7228 0.7798
I ×4 at 0.0000 0.0000 0.8442
I ×8 at 0.7695 0.7481 0.9721
I ×4 at 0.5000 0.0000 0.9037
O ×8 at 0.4246 0.7608 0.8246
O ×8 at 0.2287 0.5053 0.7911
O ×8 at 0.0829 0.7621 0.8377
O ×8 at 0.8332 0.9546 0.7951
O ×8 at 0.7322 0.5666 0.9298
O ×8 at 0.9871 0.7647 0.9610
O ×8 at 0.7335 0.9079 0.9117
O ×8 at 0.5533 0.1675 0.9517
Volume 191.0 Å³ per formula unit, formation energy −352 kJ/mol

ZnCo2O4
Space group Imma (No. 74), 28 atoms in the conventional cell
Cell: a = 5.755 Å, b = 5.761 Å, c = 8.258 Å
Zn ×4 at 0.0000 0.0000 0.5000
Co ×4 at 0.0000 0.7500 0.8836
Co ×4 at 0.2500 0.2500 0.7500
O ×8 at 0.2540 0.2500 0.9801
O ×8 at 0.5000 0.4751 0.7478
Volume 68.5 Å³ per formula unit, formation energy −902 kJ/mol

Tm2FeSi2
Space group C2/m (No. 12), 20 atoms in the conventional cell
Cell: a = 10.293 Å, b = 4.083 Å, c = 9.792 Å, β = 118.77 °
Tm ×4 at 0.9992 0.0000 0.8270
Tm ×4 at 0.6883 0.5000 0.6083
Fe ×4 at 0.2716 0.0000 0.1261
Si ×4 at 0.8509 0.5000 0.9365
Si ×4 at 0.9957 0.5000 0.6247
Volume 90.2 Å³ per formula unit, formation energy −360 kJ/mol

Rb4MgCu2V2S8
Space group C2 (No. 5), 34 atoms in the conventional cell
Cell: a = 5.637 Å, b = 23.052 Å, c = 7.073 Å, β = 112.34 °
Rb ×2 at 0.5000 0.8047 0.0000
Rb ×2 at 0.0000 0.9441 0.0000
Rb ×2 at 0.0000 0.0709 0.5000
Rb ×2 at 0.5000 0.1980 0.5000
Mg ×2 at 0.5000 0.9992 0.5000
V ×2 at 0.0000 0.1249 0.0000
V ×2 at 0.0000 0.8740 0.5000
Cu ×2 at 0.5000 0.8731 0.5000
Cu ×2 at 0.5000 0.1181 0.0000
S ×4 at 0.1347 0.8223 0.3028
S ×4 at 0.3245 0.9350 0.6844
S ×4 at 0.1534 0.1776 0.8185
S ×4 at 0.6728 0.0676 0.7909
Volume 425.1 Å³ per formula unit, formation energy −1829 kJ/mol

Rb2NaAlF6
Space group Fm-3m (No. 225), 40 atoms in the conventional cell
Cell: a = 8.226 Å
Rb ×8 at 0.2500 0.7500 0.7500
Na ×4 at 0.5000 0.5000 0.0000
Al ×4 at 0.0000 0.0000 0.5000
F ×24 at 0.2206 0.5000 0.0000
Volume 139.2 Å³ per formula unit, formation energy −3376 kJ/mol
Same arrangement of atoms: Rb2NaVCl6, Pb2MnReO6, Sr2GdWO6, K2NaVF6

TmB2C2
Space group P4_2/mmc (No. 131), 10 atoms in the conventional cell
Cell: a = 3.769 Å, c = 6.945 Å
Tm ×2 at 0.0000 0.0000 0.7500
B ×4 at 0.2145 0.5000 0.0000
C ×4 at 0.5000 0.1878 0.0000
Volume 49.3 Å³ per formula unit, formation energy −173 kJ/mol
Same arrangement of atoms: LuB2C2, ErB2C2, TbB2C2, HoB2C2

Na3MoF6
Space group Fm-3m (No. 225), 40 atoms in the conventional cell
Cell: a = 8.334 Å
Na ×8 at 0.7500 0.2500 0.2500
Na ×4 at 0.0000 0.5000 0.5000
Mo ×4 at 0.5000 0.5000 0.5000
F ×24 at 0.0000 0.0000 0.7428
Volume 144.7 Å³ per formula unit, formation energy −2589 kJ/mol
Same arrangement of atoms: Li3AsF6, Li3ScCl6, Na3GdCl6, Na3SbBr6

YNi4As2
Space group P4_2/mnm (No. 136), 14 atoms in the conventional cell
Cell: a = 7.225 Å, c = 3.737 Å
Y ×2 at 0.0000 0.0000 0.0000
Ni ×8 at 0.0875 0.6552 0.5000
As ×4 at 0.2182 0.2182 0.5000
Volume 97.5 Å³ per formula unit, formation energy −496 kJ/mol
Same arrangement of atoms: TbNi4As2, YFe4Si2, LuNi4As2, ZrNi4As2